# Isostructural Mg2Dy3RS8, R = Cr, Mo and W, R-3m (No. 166) (calculated, ±3 kJ/mol per atom)

{"compound": "Mg2Dy3CrS8", "a (Å)": "7.726", "c (Å)": "18.550", "formation energy from the elements (kJ/mol)": "-2541"}
{"compound": "Mg2Dy3MoS8", "a (Å)": "7.772", "c (Å)": "18.525", "formation energy from the elements (kJ/mol)": "-2445"}
{"compound": "Mg2Dy3WS8", "a (Å)": "7.768", "c (Å)": "18.470", "formation energy from the elements (kJ/mol)": "-2359"}

# Isostructural Mg2ZDy, Z = La, Sm, Ho and Tm, Fm-3m (No. 225) (±0.05 eV per atom)

| compound | a (Å) | volume per formula unit (Å³) | Z–Mg distance (Å) | formation energy (eV per formula unit) |
| --- | --- | --- | --- | --- |
| Mg2LaDy | 7.719 | 115.0 | 3.34 | -0.45 |
| Mg2SmDy | 7.585 | 109.1 | 3.28 | -0.43 |
| Mg2HoDy | 7.511 | 105.9 | 3.25 | -0.42 |
| Mg2TmDy | 7.496 | 105.3 | 3.25 | -0.38 |

# Isostructural Mg2DyL, L = Sc, Y and La, Fm-3m (No. 225)

- Mg2DySc: a 7.348 Å, volume per formula unit 99.2 Å³, L–Mg distance 3.18 Å, energy of formation -0.27 eV per formula unit
- Mg2DyY: a 7.553 Å, volume per formula unit 107.7 Å³, L–Mg distance 3.27 Å, energy of formation -0.43 eV per formula unit
- Mg2DyLa: a 7.719 Å, volume per formula unit 115.0 Å³, L–Mg distance 3.34 Å, energy of formation -0.45 eV per formula unit

# Isostructural Mg2XMo3S8, X = La, Sm, Dy and Lu, R-3m (No. 166) (±0.03 eV/atom)

compound,a (Å),c (Å),volume per formula unit (Å³),X–S distance (Å),formation energy (eV/atom)
Mg2LaMo3S8,7.440,18.835,301.0,2.80,-1.067
Mg2SmMo3S8,7.441,18.457,295.0,2.72,-1.088
Mg2DyMo3S8,7.432,18.327,292.2,2.68,-1.111
Mg2LuMo3S8,7.412,18.234,289.2,2.63,-1.114

# Isostructural Mg2EuG2, G = P, As and Bi, P-3m1 (No. 164) (±0.05 eV/atom)

- Mg2EuP2: a 4.261 Å, c 7.122 Å, G–Mg distance 2.58 Å, energy of formation -1.144 eV/atom
- Mg2EuAs2: a 4.378 Å, c 7.281 Å, G–Mg distance 2.65 Å, energy of formation -1.144 eV/atom
- Mg2EuBi2: a 4.758 Å, c 7.802 Å, G–Mg distance 2.91 Å, energy of formation -0.752 eV/atom

# Isostructural Mg2R, R = Si, Ge and Sn, Fm-3m (No. 225) (±5 kJ/mol per atom)

Mg2Si: a 6.321 Å; volume per formula unit 63.1 Å³; R–Mg distance 2.74 Å; formation energy from the elements -59 kJ/mol. Mg2Ge: a 6.361 Å; volume per formula unit 64.3 Å³; R–Mg distance 2.75 Å; formation energy from the elements -97 kJ/mol. Mg2Sn: a 6.721 Å; volume per formula unit 75.9 Å³; R–Mg distance 2.91 Å; formation energy from the elements -78 kJ/mol.